## Crystal structures (calculated, ±0.05 eV per atom)

### LiNiIn2
Space group Fm-3m (No. 225), 16 atoms in the conventional cell
Cell: a = 6.313 Å
Li ×4 at 0.0000 0.5000 0.5000
In ×8 at 0.7500 0.7500 0.7500
Ni ×4 at 0.0000 0.0000 0.5000
Volume 62.9 Å³ per formula unit, formation energy -1.19 eV per formula unit

### Cs2AgSbI6
Space group Fm-3m (No. 225), 40 atoms in the conventional cell
Cell: a = 11.822 Å
Cs ×8 at 0.2500 0.2500 0.7500
Ag ×4 at 0.0000 0.0000 0.5000
Sb ×4 at 0.5000 0.5000 0.0000
I ×24 at 0.2515 0.5000 0.5000
Volume 413.0 Å³ per formula unit, formation energy -9.31 eV per formula unit

### Ba3FeS5
Space group P-6 (No. 174), 54 atoms in the conventional cell
Cell: a = 9.187 Å, c = 17.892 Å
Ba ×3 at 0.2852 0.9707 0.5000
Ba ×3 at 0.6991 0.9698 0.0000
Ba ×6 at 0.6460 0.9455 0.3350
Ba ×6 at 0.2885 0.9499 0.8327
Fe ×2 at 0.6667 0.3333 0.4107
Fe ×2 at 0.6667 0.3333 0.9135
Fe ×2 at 0.6667 0.3333 0.2548
S ×2 at 0.0000 0.0000 0.3979
S ×2 at 0.0000 0.0000 0.8987
S ×3 at 0.6579 0.1025 0.5000
S ×3 at 0.4537 0.1076 0.0000
S ×6 at 0.4369 0.1121 0.3351
S ×6 at 0.6689 0.1131 0.8316
S ×2 at 0.3333 0.6667 0.4405
S ×2 at 0.3333 0.6667 0.9404
S ×2 at 0.3333 0.6667 0.2508
S ×2 at 0.0000 0.0000 0.2770
Volume 218.0 Å³ per formula unit, formation energy -15.82 eV per formula unit

### Mn2Co4GaGe
Space group R-3m (No. 166), 24 atoms in the conventional cell
Cell: a = 4.048 Å, c = 19.830 Å
Mn ×6 at 0.0000 0.0000 0.2514
Ga ×3 at 0.0000 0.0000 0.0000
Co ×6 at 0.3333 0.6667 0.0431
Co ×6 at 0.6667 0.3333 0.2071
Ge ×3 at 0.3333 0.6667 0.1667
Volume 93.8 Å³ per formula unit, formation energy -2.38 eV per formula unit

### Cs2RbGaF6
Space group Fm-3m (No. 225), 40 atoms in the conventional cell
Cell: a = 9.078 Å
Cs ×8 at 0.2500 0.2500 0.2500
Rb ×4 at 0.5000 0.0000 0.5000
Ga ×4 at 0.5000 0.0000 0.0000
F ×24 at 0.7082 0.0000 0.0000
Volume 187.0 Å³ per formula unit, formation energy -30.97 eV per formula unit

### NaMg14Zn
Space group P-6m2 (No. 187), 16 atoms in the conventional cell
Cell: a = 6.355 Å, c = 10.301 Å
Na ×1 at 0.0000 0.0000 0.5000
Mg ×3 at 0.9948 0.4974 0.0000
Mg ×3 at 0.0048 0.5024 0.5000
Mg ×6 at 0.1653 0.8347 0.2396
Mg ×2 at 0.6667 0.3333 0.2538
Zn ×1 at 0.0000 0.0000 0.0000
Volume 360.3 Å³ per formula unit, formation energy 0.49 eV per formula unit